# Crystal structures (computed, ±5 kJ/mol per atom)

SrMnP2O7
Space group P2_1/c (No. 14), 44 atoms in the conventional cell
Cell: a = 5.359 Å, b = 8.371 Å, c = 13.773 Å, β = 112.63 °
Sr ×4 at 0.9889 0.6675 0.7749
Mn ×4 at 0.7219 0.3531 0.8981
P ×4 at 0.6678 0.7067 0.9781
P ×4 at 0.5754 0.9670 0.8315
O ×4 at 0.3097 0.8856 0.7653
O ×4 at 0.4792 0.6402 0.6538
O ×4 at 0.3806 0.6696 0.9668
O ×4 at 0.8784 0.8038 0.5893
O ×4 at 0.6802 0.8895 0.9464
O ×4 at 0.7888 0.9417 0.7866
O ×4 at 0.7514 0.6064 0.9030
Volume 142.6 Å³ per formula unit, formation energy -3023 kJ/mol

---

Cu2SiS3
Space group Cc (No. 9), 24 atoms in the conventional cell
Cell: a = 11.037 Å, b = 6.341 Å, c = 6.962 Å, β = 120.33 °
Cu ×4 at 0.5864 0.5803 0.4884
Cu ×4 at 0.7547 0.0858 0.5234
Si ×4 at 0.9032 0.5821 0.4847
S ×4 at 0.7178 0.5871 0.8682
S ×4 at 0.8817 0.0986 0.9006
S ×4 at 0.5313 0.0709 0.8596
Volume 105.1 Å³ per formula unit, formation energy -346 kJ/mol

---

Li9Co5Mn2O16
Space group P2 (No. 3), 32 atoms in the conventional cell
Cell: a = 4.843 Å, b = 11.314 Å, c = 4.939 Å, β = 108.48 °
Li ×1 at 0.5000 0.8709 0.5000
Li ×1 at 0.0000 0.7429 0.5000
Li ×1 at 0.5000 0.6040 0.5000
Li ×1 at 0.0000 0.4894 0.5000
Li ×1 at 0.5000 0.3847 0.5000
Li ×1 at 0.0000 0.2618 0.5000
Li ×1 at 0.5000 0.1410 0.5000
Li ×1 at 0.0000 0.0033 0.5000
Li ×1 at 0.5000 0.4928 0.0000
Mn ×1 at 0.5000 0.0027 0.0000
Mn ×1 at 0.5000 0.7431 0.0000
Co ×1 at 0.0000 0.8757 0.0000
Co ×1 at 0.0000 0.6229 0.0000
Co ×1 at 0.0000 0.3768 0.0000
Co ×1 at 0.5000 0.2529 0.0000
Co ×1 at 0.0000 0.1267 0.0000
O ×2 at 0.7577 0.9996 0.7797
O ×2 at 0.2613 0.8784 0.7781
O ×2 at 0.7592 0.7539 0.7805
O ×2 at 0.2577 0.6356 0.7733
O ×2 at 0.7820 0.5014 0.7726
O ×2 at 0.2557 0.3666 0.7729
O ×2 at 0.7638 0.2476 0.7844
O ×2 at 0.2605 0.1213 0.7774
Volume 256.7 Å³ per formula unit, formation energy -5827 kJ/mol

---

CrCoSi2
Space group P2_1 (No. 4), 8 atoms in the conventional cell
Cell: a = 4.552 Å, b = 4.446 Å, c = 4.559 Å, β = 90.36 °
Cr ×2 at 0.1014 0.3631 0.1252
Co ×2 at 0.6082 0.6374 0.3632
Si ×2 at 0.9083 0.3435 0.6395
Si ×2 at 0.4153 0.6560 0.8388
Volume 46.1 Å³ per formula unit, formation energy -132 kJ/mol

---

Mg6LaZr
Space group P-6m2 (No. 187), 8 atoms in the conventional cell
Cell: a = 6.587 Å, c = 5.120 Å
La ×1 at 0.0000 0.0000 0.0000
Mg ×3 at 0.1735 0.8265 0.5000
Mg ×3 at 0.5043 0.4957 0.0000
Zr ×1 at 0.6667 0.3333 0.5000
Volume 192.5 Å³ per formula unit, formation energy -8 kJ/mol

---

Li3V2P3O12
Space group P-1 (No. 2), 40 atoms in the conventional cell
Cell: a = 8.387 Å, b = 8.390 Å, c = 8.523 Å, α = 90.54 °, β = 118.91 °, γ = 118.56 °
Li ×2 at 0.1283 0.6888 0.4431
Li ×2 at 0.8785 0.8003 0.8095
Li ×2 at 0.5053 0.7633 0.8843
V ×2 at 0.2830 0.3632 0.6406
V ×2 at 0.2866 0.8574 0.1361
P ×2 at 0.7834 0.0499 0.2599
P ×2 at 0.2260 0.4571 0.9768
P ×2 at 0.4900 0.2446 0.4489
O ×2 at 0.9726 0.2386 0.4173
O ×2 at 0.2329 0.1229 0.6811
O ×2 at 0.6325 0.6800 0.5270
O ×2 at 0.5845 0.5588 0.8824
O ×2 at 0.9650 0.6741 0.0054
O ×2 at 0.6218 0.1994 0.6175
O ×2 at 0.3359 0.6104 0.5851
O ×2 at 0.1517 0.3868 0.7717
O ×2 at 0.5793 0.0503 0.2029
O ×2 at 0.3071 0.0756 0.2640
O ×2 at 0.1922 0.9561 0.9080
O ×2 at 0.7016 0.3341 0.9872
Volume 219.0 Å³ per formula unit, formation energy -5069 kJ/mol